# Crystal structures (calculated, machine-learned potential, ±0.7 kcal/mol per atom)

Ba4Sr2Co4La2O15
Space group Cc (No. 9), 108 atoms in the conventional cell
Cell: a = 11.644 Å, b = 20.135 Å, c = 6.856 Å, β = 90.04 °
Ba ×4; neighbours 12 O at 2.66–3.20 Å
Ba ×4; neighbours 10 O at 2.74–3.24 Å
Ba ×4; neighbours 10 O at 2.72–3.25 Å
Ba ×4; neighbours 10 O at 2.71–3.25 Å
Sr ×4; neighbours 6 O at 2.46–2.59 Å
Sr ×4; neighbours 8 O at 2.46–2.70 Å
La ×4; neighbours 8 O at 2.37–2.65 Å
La ×4; neighbours 8 O at 2.40–2.62 Å
Co ×4; neighbours 4 O at 1.79–1.95 Å
Co ×4; neighbours 4 O at 1.80–1.93 Å
Co ×4; neighbours 4 O at 1.80–1.94 Å
Co ×4; neighbours 6 O at 1.90–2.05 Å
O ×4; neighbours 1 Co at 1.90 Å, 2 La at 2.40–2.61 Å, 3 Ba at 2.81–3.18 Å
O ×4; neighbours 1 Co at 1.80 Å, 1 Sr at 2.46 Å, 1 La at 2.61 Å, 3 Ba at 2.85–3.17 Å
O ×4; neighbours 1 Co at 1.89 Å, 1 La at 2.37 Å, 1 Sr at 2.65 Å, 3 Ba at 2.84–3.17 Å
O ×4; neighbours 1 Co at 1.90 Å, 2 La at 2.40–2.58 Å, 3 Ba at 2.86–3.17 Å
O ×4; neighbours 1 Co at 1.81 Å, 1 La at 2.42 Å, 1 Sr at 2.70 Å, 3 Ba at 2.84–3.20 Å
O ×4; neighbours 1 Co at 1.80 Å, 1 Sr at 2.47 Å, 1 La at 2.65 Å, 3 Ba at 2.83–3.19 Å
O ×4; neighbours 1 Co at 1.92 Å, 1 La at 2.50 Å, 1 Sr at 2.64 Å, 3 Ba at 2.66–2.77 Å
O ×4; neighbours 1 Co at 1.90 Å, 1 Sr at 2.55 Å, 1 La at 2.60 Å, 3 Ba at 2.69–2.77 Å
O ×4; neighbours 1 Co at 1.92 Å, 2 La at 2.50–2.62 Å, 3 Ba at 2.69–2.80 Å
O ×4; neighbours 2 Co at 1.95–2.05 Å, 2 La at 2.49–2.51 Å, 2 Ba at 2.74–3.01 Å
O ×4; neighbours 2 Co at 1.93–2.05 Å, 1 La at 2.47 Å, 1 Sr at 2.53 Å, 2 Ba at 2.72–2.99 Å
O ×4; neighbours 2 Co at 1.94–2.03 Å, 1 La at 2.48 Å, 1 Sr at 2.52 Å, 2 Ba at 2.71–2.99 Å
O ×4; neighbours 1 Co at 1.80 Å, 2 Sr at 2.48–2.58 Å, 3 Ba at 3.04–3.22 Å
O ×4; neighbours 1 Co at 1.79 Å, 2 Sr at 2.46–2.57 Å, 3 Ba at 3.05–3.24 Å
O ×4; neighbours 1 Co at 1.80 Å, 2 Sr at 2.47–2.59 Å, 3 Ba at 2.98–3.25 Å
Volume 401.8 Å³ per formula unit, formation energy −1601 kcal/mol

NaSrYMnO6
Space group P1 (No. 1), 10 atoms in the conventional cell
Cell: a = 5.518 Å, b = 5.539 Å, c = 5.550 Å, α = 117.72 °, β = 91.28 °, γ = 118.41 °
Na ×1; neighbours 7 O at 2.34–2.94 Å
Sr ×1; neighbours 12 O at 2.50–3.38 Å
Y ×1; neighbours 6 O at 2.18–2.25 Å
Mn ×1; neighbours 6 O at 1.72–1.94 Å
O ×1; neighbours 1 Mn at 1.76 Å, 1 Y at 2.23 Å, 1 Na at 2.36 Å, 2 Sr at 2.50–3.36 Å
O ×1; neighbours 1 Mn at 1.92 Å, 1 Y at 2.25 Å, 2 Sr at 2.71–2.84 Å, 2 Na at 2.85–2.94 Å
O ×1; neighbours 1 Mn at 1.94 Å, 1 Y at 2.18 Å, 1 Na at 2.47 Å, 2 Sr at 2.74–2.83 Å
O ×1; neighbours 1 Mn at 1.92 Å, 1 Y at 2.19 Å, 1 Na at 2.45 Å, 2 Sr at 2.67–2.86 Å
O ×1; neighbours 1 Mn at 1.91 Å, 1 Y at 2.23 Å, 1 Na at 2.34 Å, 2 Sr at 2.51–3.38 Å
O ×1; neighbours 1 Mn at 1.72 Å, 1 Y at 2.23 Å, 1 Na at 2.57 Å, 2 Sr at 2.60–3.09 Å
Volume 125.5 Å³ per formula unit, formation energy −529 kcal/mol

SmSbO4
Space group P2_1/c (No. 14), 24 atoms in the conventional cell
Cell: a = 7.584 Å, b = 5.419 Å, c = 7.549 Å, β = 99.73 °
Sm ×4; neighbours 8 O at 2.27–2.83 Å
Sb ×4; neighbours 6 O at 1.93–2.01 Å
O ×4; neighbours 1 Sb at 1.99 Å, 3 Sm at 2.29–2.52 Å
O ×4; neighbours 2 Sb at 1.98–2.00 Å, 1 Sm at 2.39 Å
O ×4; neighbours 1 Sb at 1.93 Å, 3 Sm at 2.27–2.83 Å
O ×4; neighbours 2 Sb at 1.96–2.01 Å, 1 Sm at 2.61 Å
Volume 76.5 Å³ per formula unit, formation energy −369 kcal/mol

# Crystal structure (±3 kJ/mol per atom)

MgN6Cl2
Space group C2 (No. 5), 18 atoms in the conventional cell
Cell: a = 6.838 Å, b = 6.917 Å, c = 6.539 Å, β = 114.88 °
Mg ×2 at 0.5000 0.3816 0.5000; neighbours 4 Cl at 2.45–2.48 Å, 2 N at 2.47 Å
N ×4 at 0.2434 0.9515 0.8972; neighbours 2 N at 1.21–1.50 Å, 1 Mg at 2.47 Å
N ×4 at 0.5864 0.0934 0.9659; neighbours 3 N at 1.43–1.53 Å
N ×4 at 0.3529 0.8925 0.0844; neighbours 2 N at 1.21–1.53 Å
Cl ×4 at 0.7705 0.1219 0.5674; neighbours 2 Mg at 2.45–2.48 Å
Volume 140.3 Å³ per formula unit, formation energy 414 kJ/mol